Crystal structures (computed, from a machine-learned potential, ±1.2 kcal/mol per atom)

Li2BaPb
Space group R-3m (No. 166), 12 atoms in the conventional cell
Cell: a = 4.862 Å, c = 16.049 Å
Ba ×3 at 0.6667 0.3333 0.3333
Li ×6 at 0.3333 0.6667 0.4674
Pb ×3 at 0.0000 0.0000 0.5000
Volume 109.5 Å³ per formula unit, formation energy -45 kcal/mol

---

Li4Ba3Sb4
Space group Immm (No. 71), 22 atoms in the conventional cell
Cell: a = 4.968 Å, b = 7.586 Å, c = 16.338 Å
Ba ×4 at 0.0000 0.0000 0.1326
Ba ×2 at 0.0000 0.5000 0.0000
Li ×8 at 0.5000 0.3066 0.1750
Sb ×4 at 0.5000 0.0000 0.2871
Sb ×4 at 0.5000 0.1861 0.0000
Volume 307.8 Å³ per formula unit, formation energy -268 kcal/mol

---

Li2BaSi
Space group Pmmn (No. 59), 8 atoms in the conventional cell, origin choice 2
Cell: a = 4.637 Å, b = 6.677 Å, c = 6.251 Å
Ba ×2 at 0.2500 0.7500 0.4022
Li ×4 at 0.2500 0.5484 0.9085
Si ×2 at 0.7500 0.7500 0.8045
Volume 96.8 Å³ per formula unit, formation energy -30 kcal/mol

---

Li2BaSn
Space group R-3m (No. 166), 12 atoms in the conventional cell
Cell: a = 4.858 Å, c = 15.804 Å
Ba ×3 at 0.3333 0.6667 0.6667
Li ×6 at 0.3333 0.6667 0.4663
Sn ×3 at 0.0000 0.0000 0.5000
Volume 107.7 Å³ per formula unit, formation energy -49 kcal/mol

---

Li4Ba3Sn8
Space group C2/m (No. 12), 30 atoms in the conventional cell
Cell: a = 18.432 Å, b = 6.646 Å, c = 6.754 Å, β = 98.30 °
Ba ×4 at 0.3218 0.0000 0.1904
Ba ×2 at 0.5000 0.5000 0.5000
Li ×4 at 0.2879 0.5000 0.3740
Li ×4 at 0.5000 0.7146 0.0000
Sn ×8 at 0.1496 0.7307 0.3041
Sn ×4 at 0.1297 0.0000 0.9545
Sn ×4 at 0.4863 0.0000 0.7038
Volume 409.3 Å³ per formula unit, formation energy -207 kcal/mol

---

Ba2MgLuRuO6
Space group P1 (No. 1), 11 atoms in the conventional cell
Cell: a = 5.704 Å, b = 5.712 Å, c = 6.342 Å, α = 64.07 °, β = 63.44 °, γ = 60.52 °
Ba ×1 at 0.6009 0.6008 0.6454
Ba ×1 at 0.3597 0.3602 0.3638
Lu ×1 at 0.1503 0.1537 0.9921
Mg ×1 at 0.8055 0.7999 0.0327
Ru ×1 at 0.9775 0.9769 0.5128
O ×1 at 0.3833 0.8724 0.2690
O ×1 at 0.8625 0.9301 0.2691
O ×1 at 0.0849 0.0231 0.7532
O ×1 at 0.9245 0.3901 0.2672
O ×1 at 0.5829 0.0755 0.7536
O ×1 at 0.0284 0.5777 0.7557
Volume 154.5 Å³ per formula unit, formation energy -689 kcal/mol

---

Ba2MgLuRuO6
Space group P1 (No. 1), 11 atoms in the conventional cell
Cell: a = 5.988 Å, b = 6.027 Å, c = 6.681 Å, α = 63.25 °, β = 63.86 °, γ = 60.34 °
Ba ×1 at 0.8049 0.7515 0.6323
Ba ×1 at 0.2232 0.2483 0.2808
Lu ×1 at 0.9885 0.0212 0.9947
Mg ×1 at 0.5627 0.6262 0.2481
Ru ×1 at 0.4457 0.3730 0.7255
O ×1 at 0.1983 0.8268 0.2507
O ×1 at 0.3173 0.1874 0.6764
O ×1 at 0.7021 0.8496 0.2478
O ×1 at 0.2688 0.6646 0.8195
O ×1 at 0.8159 0.1961 0.6760
O ×1 at 0.7977 0.3908 0.0627
Volume 179.6 Å³ per formula unit, formation energy -653 kcal/mol

---

Ba2MgLuRuO6
Space group Immm (No. 71), 22 atoms in the conventional cell
Cell: a = 5.795 Å, b = 5.968 Å, c = 9.035 Å
Ba ×4 at 0.0000 0.5000 0.8085
Lu ×2 at 0.5000 0.5000 0.5000
Mg ×2 at 0.0000 0.5000 0.5000
Ru ×2 at 0.0000 0.0000 0.5000
O ×8 at 0.2321 0.2581 0.5000
O ×4 at 0.0000 0.0000 0.7386
Volume 156.2 Å³ per formula unit, formation energy -631 kcal/mol